## Relaxed crystal structures (calculated, ±5 kJ/mol per atom)

### SmIn3
Space group Pm-3m (No. 221), 4 atoms in the conventional cell
Cell: a = 4.597 Å
Sm ×1; neighbours 12 In at 3.25 Å, 6 Sm at 4.60 Å
In ×3; neighbours 4 Sm at 3.25 Å, 8 In at 3.25 Å
Volume 97.2 Å³ per formula unit, formation energy -224 kJ/mol
Same arrangement of atoms: PrIn3, Mg3Ce, URu3, NpIn3

### NaLi2RuF6
Space group P1 (No. 1), 10 atoms in the conventional cell
Cell: a = 5.152 Å, b = 5.199 Å, c = 5.576 Å, α = 90.29 °, β = 116.40 °, γ = 119.29 °
Na ×1; neighbours 6 F at 2.18–2.30 Å
Li ×1; neighbours 5 F at 1.87–2.32 Å
Li ×1; neighbours 4 F at 1.86–2.30 Å
Ru ×1; neighbours 6 F at 1.95–2.05 Å
F ×1; neighbours 1 Li at 1.90 Å, 1 Ru at 1.96 Å, 1 Na at 2.18 Å
F ×1; neighbours 1 Li at 1.90 Å, 1 Ru at 1.95 Å, 1 Na at 2.21 Å
F ×1; neighbours 2 Li at 1.88–2.32 Å, 1 Ru at 1.99 Å, 1 Na at 2.30 Å
F ×1; neighbours 2 Li at 1.87–2.30 Å, 1 Ru at 2.01 Å, 1 Na at 2.19 Å
F ×1; neighbours 2 Li at 1.86–2.12 Å, 1 Ru at 2.05 Å, 1 Na at 2.27 Å
F ×1; neighbours 1 Li at 1.90 Å, 1 Ru at 1.99 Å, 1 Na at 2.29 Å
Volume 111.8 Å³ per formula unit, formation energy -2473 kJ/mol

### Ca2Nb2SiS5O24
Space group P1 (No. 1), 102 atoms in the conventional cell
Cell: a = 8.779 Å, b = 8.797 Å, c = 23.433 Å, α = 89.72 °, β = 89.77 °, γ = 60.25 °
Ca: neighbours 6 O at 2.11–2.42 Å
Nb: neighbours 6 O at 1.76–2.17 Å
Si: neighbours 4 O at 1.54–1.79 Å
S: neighbours 4 O at 1.43–1.59 Å
O: neighbours 0 to 1 S at 1.43–1.59 Å, 0 to 1 Ca at 2.11–2.42 Å, 0 to 1 Nb at 1.76–2.17 Å, 0 to 1 Si at 1.54–1.79 Å
Volume 523.7 Å³ per formula unit, formation energy -7103 kJ/mol


## Relaxed crystal structures (±1.2 kcal/mol per atom)

ZnFeGe2O6
Space group P2_1/c (No. 14), 40 atoms in the conventional cell
Cell: a = 9.648 Å, b = 9.133 Å, c = 5.405 Å, β = 103.68 °
Zn ×4 at 0.2436 0.5033 0.9575; neighbours 5 O at 1.96–2.33 Å
Fe ×4 at 0.2475 0.3451 0.4652; neighbours 6 O at 2.05–2.19 Å
Ge ×4 at 0.0581 0.6642 0.3190; neighbours 4 O at 1.71–1.79 Å
Ge ×4 at 0.4531 0.6586 0.7540; neighbours 4 O at 1.72–1.77 Å
O ×4 at 0.3816 0.7156 0.0116; neighbours 2 Ge at 1.76–1.77 Å, 1 Zn at 2.33 Å
O ×4 at 0.1115 0.6830 0.6571; neighbours 2 Ge at 1.79 Å
O ×4 at 0.3717 0.0099 0.2095; neighbours 1 Ge at 1.72 Å, 1 Zn at 2.03 Å, 1 Fe at 2.05 Å
O ×4 at 0.1408 0.9864 0.7302; neighbours 1 Ge at 1.71 Å, 1 Zn at 1.96 Å, 1 Fe at 2.10 Å
O ×4 at 0.8722 0.6658 0.2450; neighbours 1 Ge at 1.74 Å, 1 Zn at 2.06 Å, 2 Fe at 2.16 Å
O ×4 at 0.6373 0.6614 0.8196; neighbours 1 Ge at 1.73 Å, 1 Zn at 2.09 Å, 2 Fe at 2.10–2.19 Å
Volume 115.7 Å³ per formula unit, formation energy -430 kcal/mol

Sr9Cd4Bi9
Space group Pbam (No. 55), 44 atoms in the conventional cell
Cell: a = 13.140 Å, b = 23.248 Å, c = 4.871 Å
Sr ×4 at 0.8680 0.1353 0.0000; neighbours 6 Bi at 3.36–4.00 Å, 4 Cd at 3.43–3.70 Å, 7 Sr at 4.11–4.87 Å
Sr ×4 at 0.0643 0.4102 0.0000; neighbours 6 Bi at 3.32–3.98 Å, 2 Cd at 3.41 Å, 7 Sr at 4.13–4.87 Å
Sr ×2 at 0.0000 0.0000 0.5000; neighbours 6 Bi at 3.44–3.49 Å, 2 Cd at 3.72 Å, 8 Sr at 4.34–4.87 Å
Sr ×4 at 0.2094 0.6031 0.5000; neighbours 6 Bi at 3.39–3.65 Å, 2 Cd at 3.46–3.89 Å, 7 Sr at 4.35–4.87 Å
Sr ×4 at 0.3746 0.7356 0.0000; neighbours 6 Bi at 3.38–3.61 Å, 2 Cd at 3.96 Å, 7 Sr at 4.11–4.87 Å
Cd ×4 at 0.2284 0.4546 0.5000; neighbours 4 Bi at 2.91–3.18 Å, 6 Sr at 3.41–3.72 Å
Cd ×4 at 0.1117 0.7612 0.5000; neighbours 4 Bi at 2.91–3.07 Å, 5 Sr at 3.43–3.96 Å
Bi ×4 at 0.3103 0.8311 0.5000; neighbours 2 Cd at 2.91–3.07 Å, 6 Sr at 3.40–3.47 Å
Bi ×4 at 0.4563 0.6458 0.5000; neighbours 1 Cd at 2.97 Å, 6 Sr at 3.36–3.44 Å
Bi ×4 at 0.1180 0.6927 0.0000; neighbours 2 Cd at 2.91 Å, 6 Sr at 3.38–4.00 Å
Bi ×4 at 0.3108 0.5098 0.0000; neighbours 2 Cd at 2.96 Å, 6 Sr at 3.46–3.98 Å
Bi ×2 at 0.5000 0.0000 0.5000; neighbours 2 Cd at 3.18 Å, 6 Sr at 3.32–3.65 Å
Volume 744.0 Å³ per formula unit, formation energy -445 kcal/mol

MgPb2Bi2V2O10
Space group P1 (No. 1), 17 atoms in the conventional cell
Cell: a = 6.028 Å, b = 6.977 Å, c = 7.640 Å, α = 70.32 °, β = 81.02 °, γ = 69.16 °
Mg ×1 at 0.2866 0.4074 0.3972; neighbours 4 O at 1.94–2.00 Å
V ×1 at 0.8062 0.3508 0.3735; neighbours 4 O at 1.73–1.83 Å
V ×1 at 0.2280 0.6359 0.6567; neighbours 4 O at 1.70–1.90 Å
Bi ×1 at 0.5409 0.0378 0.7629; neighbours 5 O at 2.14–2.61 Å
Bi ×1 at 0.4424 0.9345 0.2512; neighbours 5 O at 2.11–2.61 Å
Pb ×1 at 0.8374 0.3532 0.8666; neighbours 6 O at 2.23–3.01 Å
Pb ×1 at 0.0516 0.7469 0.0491; neighbours 5 O at 2.28–2.92 Å
O ×1 at 0.2828 0.9867 0.0047; neighbours 2 Bi at 2.11–2.24 Å, 2 Pb at 2.45–3.01 Å
O ×1 at 0.7155 0.0388 0.9860; neighbours 2 Bi at 2.14–2.48 Å, 2 Pb at 2.28–2.40 Å
O ×1 at 0.2503 0.3529 0.6717; neighbours 1 V at 1.90 Å, 1 Mg at 1.99 Å, 1 Bi at 2.24 Å, 1 Pb at 2.69 Å
O ×1 at 0.7321 0.6383 0.2470; neighbours 1 V at 1.83 Å, 1 Bi at 2.19 Å, 1 Pb at 2.43 Å
O ×1 at 0.9537 0.7411 0.7611; neighbours 1 V at 1.74 Å, 2 Pb at 2.38–2.86 Å, 1 Bi at 2.61 Å
O ×1 at 0.6034 0.2651 0.3096; neighbours 1 V at 1.73 Å, 1 Mg at 1.94 Å
O ×1 at 0.2413 0.7060 0.3944; neighbours 1 V at 1.89 Å, 1 Mg at 2.00 Å, 1 Bi at 2.23 Å, 1 Pb at 2.92 Å
O ×1 at 0.7682 0.2692 0.6274; neighbours 1 V at 1.83 Å, 1 Pb at 2.23 Å, 1 Bi at 2.36 Å
O ×1 at 0.4582 0.6475 0.7506; neighbours 1 V at 1.70 Å, 1 Pb at 2.51 Å
O ×1 at 0.1121 0.2676 0.3162; neighbours 1 V at 1.76 Å, 1 Mg at 1.94 Å, 1 Bi at 2.61 Å
Volume 282.5 Å³ per formula unit, formation energy -685 kcal/mol